Ca2MnTiO6 polymorphs (calculated, from a machine-learned potential, ±6 kJ/mol)

a) P2_1/c, 106.2 Å³ per formula unit, energy above the lowest 0.0 kJ/mol; a = 5.295 Å, b = 5.342 Å, c = 9.181 Å, β = 125.1 °
   Ca (0.757, 0.536, 0.250): 10 O at 2.34–2.98 Å
   Ti (0.500, 0.500, 0.500): 6 O at 1.94 Å
   Mn (0.000, 0.500, 0.000): 6 O at 1.89 Å
   O (0.249, 0.790, 0.464): 1 Mn at 1.89 Å, 1 Ti at 1.94 Å, 3 Ca at 2.36–2.62 Å
   O (0.173, 0.216, 0.965): 1 Mn at 1.89 Å, 1 Ti at 1.94 Å, 3 Ca at 2.36–2.60 Å
   O (0.686, 0.987, 0.253): 1 Mn at 1.89 Å, 1 Ti at 1.94 Å, 4 Ca at 2.34–2.98 Å
b) I4/m, 106.3 Å³ per formula unit, energy above the lowest 12.0 kJ/mol; a = 5.275 Å, c = 7.639 Å
   Ca (0.000, 0.500, 0.250): 12 O at 2.41–2.96 Å
   Ti (0.000, 0.000, 0.000): 6 O at 1.93 Å
   Mn (0.000, 0.000, 0.500): 6 O at 1.88 Å
   O (0.000, 0.000, 0.253): 1 Mn at 1.88 Å, 1 Ti at 1.94 Å, 4 Ca at 2.64 Å
   O (0.201, 0.694, 0.000): 1 Mn at 1.88 Å, 1 Ti at 1.93 Å, 4 Ca at 2.41–2.96 Å


Ca2MnWO6 polymorphs (±1.5 kcal/mol)

A) R3, 121.9 Å³ per formula unit, relative energy 6.4 kcal/mol; a = 5.543 Å, c = 13.746 Å
   Ca (0.000, 0.000, 0.271): 6 O at 2.29–2.51 Å
   Ca (0.667, 0.333, 0.105): 6 O at 2.34–2.44 Å
   Mn (0.333, 0.667, 0.172): 6 O at 2.08–2.23 Å
   W (0.667, 0.333, 0.333): 6 O at 1.88–1.96 Å
   O (0.679, 0.753, 0.070): 1 W at 1.88 Å, 1 Mn at 2.23 Å, 2 Ca at 2.34–2.51 Å
   O (0.967, 0.577, 0.244): 1 W at 1.96 Å, 1 Mn at 2.08 Å, 2 Ca at 2.29–2.44 Å

B) P2_1/c, 119.0 Å³ per formula unit, relative energy 0.0 kcal/mol; a = 5.428 Å, b = 5.646 Å, c = 9.450 Å, β = 124.7 °
   Ca (0.233, 0.943, 0.247): 8 O at 2.31–2.79 Å
   Mn (0.000, 0.500, 0.000): 6 O at 2.14–2.17 Å
   W (0.500, 0.000, 0.000): 6 O at 1.92 Å
   O (0.738, 0.718, 0.057): 1 W at 1.92 Å, 1 Mn at 2.17 Å, 3 Ca at 2.35–2.79 Å
   O (0.166, 0.813, 0.953): 1 W at 1.92 Å, 1 Mn at 2.15 Å, 3 Ca at 2.34–2.69 Å
   O (0.365, 0.537, 0.264): 1 W at 1.92 Å, 1 Mn at 2.14 Å, 2 Ca at 2.31–2.38 Å


Ca2Mo3O8 polymorphs (±7 meV/atom)

1) Cm, 160.3 Å³ per formula unit, energy above the lowest 0 meV/atom; a = 11.434 Å, b = 5.800 Å, c = 5.028 Å, β = 106.0 °
   Ca: 6 O at 2.20–2.61 Å
   Mo: 6 O at 1.96–2.19 Å, 2 Mo at 2.56–2.69 Å
   O: 2 to 3 Mo at 1.96–2.19 Å, 1 to 2 Ca at 2.20–2.61 Å

2) P6_3mc, 170.5 Å³ per formula unit, energy above the lowest 91 meV/atom; a = 5.848 Å, c = 11.511 Å
   Ca: 4 to 6 O at 2.10–2.46 Å
   Mo: 6 O at 1.99–2.11 Å, 2 Mo at 2.65 Å
   O: 2 to 3 Mo at 1.99–2.11 Å, 0 to 2 Ca at 2.10–2.46 Å


Ca2NF polymorphs (±3 kJ/mol)

a) R-3m, 61.2 Å³ per formula unit, relative energy 5.0 kJ/mol; a = 3.528 Å, c = 17.028 Å
   Ca: 3 N at 2.39 Å, 3 F at 2.59 Å
   N: 6 Ca at 2.39 Å
   F: 6 Ca at 2.59 Å
b) Cm, 61.8 Å³ per formula unit, relative energy 7.9 kJ/mol; a = 12.205 Å, b = 7.039 Å, c = 34.517 Å, β = 90.3 °
   Ca: 3 N at 2.33–2.43 Å, 2 to 4 F at 2.31–3.02 Å
   N: 6 Ca at 2.33–2.43 Å
   F: 4 to 6 Ca at 2.31–3.02 Å
c) I4_1/amd, 61.3 Å³ per formula unit, relative energy 0.0 kJ/mol; a = 4.866 Å, c = 10.351 Å
   Ca: 3 N at 2.37–2.44 Å, 3 F at 2.44–2.80 Å
   N: 6 Ca at 2.37–2.44 Å
   F: 6 Ca at 2.44–2.80 Å


Ca2Nb2O7 polymorphs (±1.7 kcal/mol)

a) P2_1, 138.0 Å³ per formula unit, relative energy 0.0 kcal/mol; a = 7.657 Å, b = 5.464 Å, c = 13.332 Å, β = 98.4 °
   Ca: 7 to 10 O at 2.29–3.09 Å
   Nb: 6 O at 1.79–2.30 Å
   O: 1 to 2 Nb at 1.79–2.30 Å, 2 to 3 Ca at 2.29–3.09 Å

b) Cc, 141.0 Å³ per formula unit, relative energy 11.1 kcal/mol; a = 10.404 Å, b = 10.403 Å, c = 7.362 Å, β = 135.0 °
   Ca: 8 O at 2.25–2.70 Å
   Nb: 6 O at 1.89–2.07 Å
   O: 2 to 4 Ca at 2.25–2.70 Å, 0 to 2 Nb at 1.89–2.07 Å

c) Pna2_1, 138.0 Å³ per formula unit, relative energy 0.0 kcal/mol; a = 26.377 Å, b = 7.657 Å, c = 5.465 Å
   Ca: 7 to 10 O at 2.29–3.09 Å
   Nb: 6 O at 1.79–2.30 Å
   O: 1 to 2 Nb at 1.79–2.30 Å, 2 to 3 Ca at 2.29–3.09 Å


Ca2Nd2FeNb3O14 polymorphs (±7 meV/atom)

A) C2/m, 278.6 Å³ per formula unit, relative energy 5 meV/atom; a = 12.553 Å, b = 7.413 Å, c = 7.257 Å, β = 124.4 °
   Ca: 8 O at 2.22–2.62 Å
   Nd: 8 O at 2.25–2.58 Å
   Nb: 6 O at 1.94–1.99 Å
   Fe: 6 O at 2.02 Å
   O: 0 to 2 Nb at 1.94–1.99 Å, 0 to 2 Ca at 2.22–2.62 Å, 0 to 1 Fe at 2.02 Å, 0 to 2 Nd at 2.25–2.58 Å

B) P2/c, 278.6 Å³ per formula unit, relative energy 0 meV/atom; a = 7.372 Å, b = 7.285 Å, c = 12.683 Å, β = 125.1 °
   Ca: 8 O at 2.23–2.65 Å
   Nd: 8 O at 2.24–2.60 Å
   Nb: 6 O at 1.91–2.03 Å
   Fe: 6 O at 2.00–2.01 Å
   O: 0 to 2 Nb at 1.91–2.03 Å, 0 to 2 Ca at 2.23–2.65 Å, 0 to 2 Nd at 2.24–2.60 Å, 0 to 1 Fe at 2.00–2.01 Å